Relaxed crystal structures (calculated, from a machine-learned potential, ±0.05 eV per atom)

### MgF2
Space group Pa-3 (No. 205), 12 atoms in the conventional cell
Cell: a = 4.909 Å
Mg ×4 at 0.5000 0.0000 0.0000; neighbours 6 F at 2.01 Å
F ×8 at 0.8410 0.6590 0.3410; neighbours 3 Mg at 2.01 Å
Volume 29.6 Å³ per formula unit, formation energy -11.50 eV per formula unit

### PrAsO4
Space group I4_1/a (No. 88), 24 atoms in the conventional cell, origin choice 2
Cell: a = 5.107 Å, c = 11.586 Å
Pr ×4 at 0.5000 0.7500 0.1250; neighbours 8 O at 2.45–2.48 Å
As ×4 at 0.0000 0.2500 0.1250; neighbours 4 O at 1.69 Å
O ×16 at 0.8654 0.0048 0.2027; neighbours 1 As at 1.69 Å, 2 Pr at 2.45–2.48 Å
Volume 75.6 Å³ per formula unit, formation energy -16.22 eV per formula unit

### MgTi2O5
Space group Cmc2_1 (No. 36), 32 atoms in the conventional cell
Cell: a = 3.741 Å, b = 9.801 Å, c = 9.801 Å
Mg ×4 at 0.5000 0.6429 0.0633; neighbours 6 O at 1.95–2.23 Å
Ti ×4 at 0.0000 0.8654 0.9408; neighbours 6 O at 1.83–2.11 Å
Ti ×4 at 0.5000 0.6875 0.7447; neighbours 6 O at 1.85–2.12 Å
O ×4 at 0.0000 0.7461 0.7615; neighbours 3 Ti at 1.96–2.11 Å, 1 Mg at 2.23 Å
O ×4 at 0.5000 0.7956 0.5777; neighbours 2 Ti at 1.95–2.07 Å, 2 Mg at 1.97 Å
O ×4 at 0.0000 0.6833 0.4185; neighbours 3 Ti at 1.94–2.12 Å, 1 Mg at 2.22 Å
O ×4 at 0.5000 0.5492 0.6165; neighbours 2 Ti at 1.85–1.91 Å, 1 Mg at 1.95 Å
O ×4 at 0.0000 0.9588 0.3771; neighbours 2 Ti at 1.83–1.93 Å, 1 Mg at 2.08 Å
Volume 89.8 Å³ per formula unit, formation energy -25.95 eV per formula unit

### Dy3Ir
Space group Pnma (No. 62), 16 atoms in the conventional cell
Cell: a = 7.208 Å, b = 9.147 Å, c = 6.271 Å
Dy ×8 at 0.1766 0.0608 0.3319; neighbours 3 Ir at 2.84–3.18 Å, 11 Dy at 3.46–3.94 Å
Dy ×4 at 0.0334 0.2500 0.8720; neighbours 3 Ir at 2.75–3.80 Å, 12 Dy at 3.47–3.94 Å
Ir ×4 at 0.3826 0.2500 0.0471; neighbours 9 Dy at 2.75–3.80 Å
Volume 103.4 Å³ per formula unit, formation energy -2.21 eV per formula unit

### SrH6C2N2S2O3
Space group P2_1/c (No. 14), 64 atoms in the conventional cell
Cell: a = 9.409 Å, b = 7.076 Å, c = 15.667 Å, β = 122.09 °
Sr ×4 at 0.8392 0.7525 0.9507; neighbours 3 O at 2.50–2.55 Å, 4 N at 2.66–2.74 Å, 1 S at 3.24 Å
H ×4 at 0.8142 0.9813 0.7655; neighbours 1 O at 0.97 Å
H ×4 at 0.9373 0.8172 0.7940; neighbours 1 O at 0.97 Å
H ×4 at 0.4467 0.8207 0.8114; neighbours 1 O at 0.97 Å
H ×4 at 0.5133 0.8525 0.7410; neighbours 1 O at 0.97 Å
H ×4 at 0.7363 0.9367 0.0963; neighbours 1 O at 0.97 Å
H ×4 at 0.6422 0.7468 0.0697; neighbours 1 O at 0.97 Å
C ×4 at 0.8895 0.3913 0.8071; neighbours 1 N at 1.17 Å, 1 S at 1.65 Å
C ×4 at 0.7409 0.2394 0.9577; neighbours 1 N at 1.18 Å, 1 S at 1.64 Å
S ×4 at 0.8064 0.2834 0.6976; neighbours 1 C at 1.65 Å
S ×4 at 0.6015 0.4043 0.9330; neighbours 1 C at 1.64 Å, 1 Sr at 3.24 Å
N ×4 at 0.9480 0.4664 0.8857; neighbours 1 C at 1.17 Å, 2 Sr at 2.70–2.74 Å
N ×4 at 0.8432 0.1243 0.9756; neighbours 1 C at 1.18 Å, 2 Sr at 2.66–2.71 Å
O ×4 at 0.8388 0.8557 0.7944; neighbours 2 H at 0.97 Å, 1 Sr at 2.55 Å
O ×4 at 0.5485 0.8321 0.8107; neighbours 2 H at 0.97 Å, 1 Sr at 2.50 Å
O ×4 at 0.7188 0.8201 0.0596; neighbours 2 H at 0.97 Å, 1 Sr at 2.55 Å
Volume 220.9 Å³ per formula unit, formation energy -13.94 eV per formula unit

### Na8Sc3NbSi4P2O24
Space group P1 (No. 1), 126 atoms in the conventional cell
Cell: a = 9.046 Å, b = 9.047 Å, c = 21.746 Å, α = 89.80 °, β = 89.76 °, γ = 60.01 °
Na: neighbours 6 to 8 O at 2.30–3.03 Å
Sc: neighbours 6 O at 1.96–2.24 Å
Nb: neighbours 6 O at 1.88–2.14 Å
Si: neighbours 4 O at 1.58–1.69 Å
P: neighbours 4 O at 1.52–1.56 Å
O: neighbours 0 to 1 P at 1.52–1.56 Å, 0 to 1 Sc at 1.96–2.24 Å, 0 to 3 Na at 2.30–3.03 Å, 0 to 1 Si at 1.58–1.69 Å, 0 to 1 Nb at 1.88–2.14 Å
Volume 513.8 Å³ per formula unit, formation energy -124.93 eV per formula unit

* * *

### LiFeCO4
Space group P2_1 (No. 4), 28 atoms in the conventional cell
Cell: a = 5.717 Å, b = 5.594 Å, c = 9.740 Å, β = 90.65 °
Li ×2; neighbours 5 O at 1.97–2.44 Å
Li ×2; neighbours 5 O at 1.93–2.18 Å
Fe ×2; neighbours 5 O at 1.81–2.35 Å
Fe ×2; neighbours 5 O at 1.79–2.20 Å
C ×2; neighbours 3 O at 1.27–1.31 Å
C ×2; neighbours 3 O at 1.24–1.31 Å
O ×2; neighbours 1 C at 1.27 Å, 2 Li at 2.05–2.09 Å, 1 Fe at 2.35 Å
O ×2; neighbours 1 C at 1.24 Å, 2 Li at 1.93–2.01 Å
O ×2; neighbours 1 C at 1.31 Å, 2 Fe at 2.02–2.20 Å
O ×2; neighbours 1 C at 1.30 Å, 1 Fe at 1.99 Å, 1 Li at 2.18 Å
O ×2; neighbours 1 C at 1.31 Å, 1 Fe at 1.96 Å, 1 Li at 2.01 Å
O ×2; neighbours 2 Fe at 1.81 Å, 1 Li at 1.97 Å
O ×2; neighbours 1 C at 1.28 Å, 2 Li at 2.09–2.44 Å, 1 Fe at 2.11 Å
O ×2; neighbours 2 Fe at 1.79–1.81 Å, 1 Li at 2.04 Å
Volume 77.9 Å³ per formula unit, formation energy -12.28 eV per formula unit

---

### LiSr2LaTaO6
Space group R3m (No. 160), 33 atoms in the conventional cell
Cell: a = 5.739 Å, c = 17.805 Å
Sr ×3; neighbours 9 O at 2.54–2.90 Å
Sr ×3; neighbours 9 O at 2.49–2.92 Å
Li ×3; neighbours 3 O at 1.90 Å
La ×3; neighbours 6 O at 2.47 Å
Ta ×3; neighbours 6 O at 1.91–2.10 Å
O ×9; neighbours 1 Li at 1.90 Å, 1 Ta at 2.10 Å, 1 La at 2.48 Å, 3 Sr at 2.49–2.90 Å
O ×9; neighbours 1 Ta at 1.91 Å, 1 La at 2.47 Å, 3 Sr at 2.54–2.92 Å
Volume 169.3 Å³ per formula unit, formation energy -32.55 eV per formula unit

---

### Gd3ErNi4
Space group Pmm2 (No. 25), 8 atoms in the conventional cell
Cell: a = 3.727 Å, b = 4.189 Å, c = 10.305 Å
Gd ×1; neighbours 7 Ni at 2.89–3.02 Å, 10 Gd at 3.59–4.19 Å
Gd ×1; neighbours 7 Ni at 2.89–2.91 Å, 6 Gd at 3.59–4.19 Å, 4 Er at 3.59 Å
Gd ×1; neighbours 7 Ni at 2.87–3.00 Å, 2 Er at 3.54 Å, 8 Gd at 3.63–4.19 Å
Er ×1; neighbours 7 Ni at 2.83–2.95 Å, 6 Gd at 3.54–3.59 Å, 4 Er at 3.73–4.19 Å
Ni ×1; neighbours 2 Ni at 2.58 Å, 6 Gd at 2.89 Å, 1 Er at 2.95 Å
Ni ×1; neighbours 2 Ni at 2.56 Å, 2 Er at 2.83 Å, 5 Gd at 2.89–3.02 Å
Ni ×1; neighbours 2 Ni at 2.56 Å, 3 Gd at 2.87–2.91 Å, 4 Er at 2.88 Å
Ni ×1; neighbours 2 Ni at 2.58 Å, 7 Gd at 2.89–3.00 Å
Volume 160.9 Å³ per formula unit, formation energy -3.14 eV per formula unit

---

### Tl2Mo3P3O17
Space group P2_1/c (No. 14), 100 atoms in the conventional cell
Cell: a = 10.631 Å, b = 9.468 Å, c = 15.733 Å, β = 111.01 °
Tl ×4; neighbours 4 O at 2.73–3.09 Å
Tl ×4; neighbours 5 O at 2.78–2.99 Å
Mo ×4; neighbours 6 O at 1.67–2.16 Å
Mo ×4; neighbours 6 O at 1.69–2.22 Å
Mo ×4; neighbours 6 O at 1.70–2.29 Å
P ×4; neighbours 4 O at 1.52–1.54 Å
P ×4; neighbours 4 O at 1.51–1.55 Å
P ×4; neighbours 4 O at 1.52–1.55 Å
O ×4; neighbours 1 P at 1.52 Å, 1 Mo at 2.00 Å
O ×4; neighbours 1 P at 1.55 Å, 1 Mo at 2.03 Å, 1 Tl at 2.91 Å
O ×4; neighbours 1 P at 1.52 Å, 1 Mo at 1.99 Å
O ×4; neighbours 1 Mo at 1.70 Å, 1 Tl at 2.79 Å
O ×4; neighbours 1 Mo at 1.70 Å, 1 Tl at 2.78 Å
O ×4; neighbours 1 P at 1.54 Å, 1 Mo at 1.99 Å
O ×4; neighbours 1 P at 1.52 Å, 1 Mo at 2.16 Å, 2 Tl at 2.79–3.09 Å
O ×4; neighbours 1 P at 1.53 Å, 1 Mo at 2.01 Å
O ×4; neighbours 1 Mo at 1.69 Å
O ×4; neighbours 1 P at 1.55 Å, 1 Mo at 1.98 Å
O ×4; neighbours 1 P at 1.52 Å, 1 Mo at 2.22 Å, 1 Tl at 2.73 Å
O ×4; neighbours 1 P at 1.53 Å, 1 Mo at 2.06 Å, 1 Tl at 2.99 Å
O ×4; neighbours 2 Mo at 1.72–2.29 Å
O ×4; neighbours 1 P at 1.53 Å, 1 Mo at 2.04 Å, 1 Tl at 2.87 Å
O ×4; neighbours 1 P at 1.55 Å, 1 Mo at 2.01 Å, 1 Tl at 2.90 Å
O ×4; neighbours 1 Mo at 1.67 Å
O ×4; neighbours 1 P at 1.51 Å, 1 Mo at 2.07 Å
Volume 369.6 Å³ per formula unit, formation energy -52.69 eV per formula unit